## Relaxed crystal structures (calculated, ±0.7 kcal/mol per atom)

MgCo4Fe2O8
Space group C2/m (No. 12), 30 atoms in the conventional cell
Cell: a = 10.160 Å, b = 5.855 Å, c = 6.144 Å, β = 121.96 °
Mg ×2; neighbours 6 O at 2.06–2.10 Å
Fe ×4; neighbours 6 O at 1.94–2.08 Å
Co ×2; neighbours 6 O at 1.97–2.14 Å
Co ×4; neighbours 4 O at 1.85–2.09 Å
Co ×2; neighbours 6 O at 2.15–2.27 Å
O ×8; neighbours 3 Co at 2.03–2.15 Å, 1 Fe at 2.06 Å, 1 Mg at 2.10 Å
O ×4; neighbours 1 Mg at 2.06 Å, 2 Fe at 2.08 Å, 2 Co at 2.09–2.27 Å
O ×4; neighbours 2 Co at 1.85–1.97 Å, 2 Fe at 1.94 Å
Volume 155.1 Å³ per formula unit, formation energy -522 kcal/mol

---

MgCo3FeO8
Space group C2/m (No. 12), 26 atoms in the conventional cell
Cell: a = 9.621 Å, b = 5.574 Å, c = 5.876 Å, β = 124.72 °
Mg ×2; neighbours 6 O at 2.07–2.14 Å
Fe ×2; neighbours 6 O at 1.85–1.88 Å
Co ×2; neighbours 6 O at 1.91–1.93 Å
Co ×4; neighbours 6 O at 1.88 Å
O ×8; neighbours 1 Fe at 1.88 Å, 2 Co at 1.89–1.93 Å, 1 Mg at 2.14 Å
O ×4; neighbours 1 Fe at 1.85 Å, 2 Co at 1.88 Å
O ×4; neighbours 3 Co at 1.88–1.91 Å, 1 Mg at 2.07 Å
Volume 129.5 Å³ per formula unit, formation energy -439 kcal/mol

---

MgCo5Fe3O16
Space group Cm (No. 8), 50 atoms in the conventional cell
Cell: a = 9.522 Å, b = 5.606 Å, c = 8.724 Å, β = 91.21 °
Mg ×2; neighbours 6 O at 1.93–2.07 Å
Fe ×2; neighbours 6 O at 1.79–1.94 Å
Fe ×4; neighbours 6 O at 1.79–1.94 Å
Co ×4; neighbours 6 O at 1.86–1.91 Å
Co ×2; neighbours 6 O at 1.87–1.89 Å
Co ×2; neighbours 6 O at 1.86–1.90 Å
Co ×2; neighbours 6 O at 1.90–1.94 Å
O ×4; neighbours 1 Fe at 1.79 Å, 2 Co at 1.88 Å
O ×2; neighbours 3 Co at 1.87 Å
O ×2; neighbours 2 Co at 1.87 Å, 1 Fe at 1.91 Å, 1 Mg at 1.99 Å
O ×2; neighbours 1 Fe at 1.79 Å, 2 Co at 1.88 Å
O ×2; neighbours 2 Fe at 1.90 Å, 1 Co at 1.90 Å, 1 Mg at 2.05 Å
O ×4; neighbours 1 Fe at 1.82 Å, 2 Co at 1.88 Å
O ×2; neighbours 3 Co at 1.86–1.90 Å
O ×2; neighbours 2 Fe at 1.87 Å, 1 Co at 1.88 Å
O ×4; neighbours 2 Co at 1.89 Å, 1 Mg at 1.93 Å, 1 Fe at 1.94 Å
O ×2; neighbours 2 Fe at 1.84 Å, 1 Co at 1.86 Å
O ×4; neighbours 2 Co at 1.91–1.93 Å, 1 Fe at 1.94 Å, 1 Mg at 2.07 Å
O ×2; neighbours 2 Fe at 1.91 Å, 1 Co at 1.94 Å
Volume 232.8 Å³ per formula unit, formation energy -730 kcal/mol